## Relaxed crystal structures (calculated, from a machine-learned potential, ±0.03 eV/atom)

KCuCrF6
Space group P2_1/c (No. 14), 36 atoms in the conventional cell
Cell: a = 7.248 Å, b = 9.861 Å, c = 6.720 Å, β = 93.55 °
K ×4 at 0.7593 0.8860 0.4996; neighbours 9 F at 2.78–2.96 Å
Cr ×2 at 0.5000 0.0000 0.0000; neighbours 6 F at 1.88–1.91 Å
Cr ×2 at 0.0000 0.0000 0.0000; neighbours 6 F at 1.88–1.91 Å
Cu ×4 at 0.7457 0.2670 0.1777; neighbours 6 F at 1.88–2.29 Å
F ×4 at 0.0261 0.1680 0.1306; neighbours 1 Cr at 1.88 Å, 1 Cu at 2.29 Å, 2 K at 2.82–2.90 Å
F ×4 at 0.4928 0.8181 0.9063; neighbours 1 Cr at 1.90 Å, 1 Cu at 1.97 Å, 1 K at 2.83 Å
F ×4 at 0.7556 0.3322 0.9164; neighbours 2 Cu at 1.88 Å, 1 K at 2.83 Å
F ×4 at 0.2454 0.0170 0.9138; neighbours 2 Cr at 1.91 Å, 1 K at 2.94 Å
F ×4 at 0.9249 0.0871 0.7568; neighbours 1 Cr at 1.90 Å, 1 Cu at 1.99 Å, 2 K at 2.85–2.96 Å
F ×4 at 0.4437 0.5584 0.7557; neighbours 1 Cr at 1.88 Å, 1 Cu at 2.26 Å, 2 K at 2.78–2.84 Å
Volume 119.8 Å³ per formula unit, formation energy −2.673 eV/atom

K2NaLuCl6
Space group Fm-3m (No. 225), 40 atoms in the conventional cell
Cell: a = 10.399 Å
K ×8 at 0.7500 0.2500 0.7500; neighbours 12 Cl at 3.68 Å
Na ×4 at 0.0000 0.0000 0.0000; neighbours 6 Cl at 2.65 Å
Lu ×4 at 0.0000 0.0000 0.5000; neighbours 6 Cl at 2.55 Å
Cl ×24 at 0.7451 0.0000 0.0000; neighbours 1 Lu at 2.55 Å, 1 Na at 2.65 Å, 4 K at 3.68 Å
Volume 281.2 Å³ per formula unit, formation energy −2.379 eV/atom
Same arrangement of atoms: Ba2LuUO6, LiTl2InF6, Eu2ZrSnO6, Ba2SmSbO6

Li3FeB2O6
Space group P-1 (No. 2), 24 atoms in the conventional cell
Cell: a = 5.192 Å, b = 6.815 Å, c = 7.804 Å, α = 112.11 °, β = 90.66 °, γ = 93.17 °
Li ×2 at 0.9682 0.2704 0.7321; neighbours 4 O at 1.92–2.14 Å
Li ×2 at 0.7423 0.5749 0.5777; neighbours 4 O at 1.87–2.32 Å
Li ×2 at 0.7458 0.3996 0.2249; neighbours 4 O at 1.85–2.18 Å
Fe ×2 at 0.5737 0.0040 0.2023; neighbours 5 O at 1.87–2.12 Å
B ×2 at 0.5006 0.2376 0.5744; neighbours 3 O at 1.34–1.41 Å
B ×2 at 0.7839 0.7462 0.9397; neighbours 3 O at 1.33–1.43 Å
O ×2 at 0.6221 0.1422 0.6788; neighbours 1 B at 1.38 Å, 1 Fe at 1.87 Å, 1 Li at 1.92 Å
O ×2 at 0.1164 0.1340 0.8841; neighbours 1 B at 1.38 Å, 1 Fe at 1.91 Å, 1 Li at 1.94 Å
O ×2 at 0.6371 0.2615 0.4271; neighbours 1 B at 1.41 Å, 1 Fe at 1.97 Å, 3 Li at 2.05–2.32 Å
O ×2 at 0.2708 0.3224 0.6136; neighbours 1 B at 1.34 Å, 3 Li at 1.85–1.92 Å
O ×2 at 0.8992 0.5988 0.8037; neighbours 1 B at 1.33 Å, 3 Li at 1.86–2.14 Å
O ×2 at 0.4744 0.2009 0.0798; neighbours 1 B at 1.43 Å, 1 Li at 1.92 Å, 2 Fe at 2.00–2.12 Å
Volume 127.6 Å³ per formula unit, formation energy −2.317 eV/atom